# Relaxed crystal structures (computed, ±3 kJ/mol per atom)

Sc2Se3O10
Space group P2_1/c (No. 14), 60 atoms in the conventional cell
Cell: a = 6.517 Å, b = 10.810 Å, c = 12.667 Å, β = 104.28 °
Sc ×4 at 0.8004 0.8403 0.0902; neighbours 7 O at 2.04–2.24 Å
Sc ×4 at 0.2681 0.7091 0.0360; neighbours 7 O at 2.09–2.43 Å
Se ×4 at 0.3224 0.9687 0.1507; neighbours 3 O at 1.65–1.72 Å
Se ×4 at 0.7130 0.6033 0.9543; neighbours 3 O at 1.66–1.71 Å
Se ×4 at 0.1396 0.6474 0.2787; neighbours 4 O at 1.62 Å
O ×4 at 0.1242 0.8699 0.0865; neighbours 1 Se at 1.72 Å, 2 Sc at 2.15 Å
O ×4 at 0.3176 0.0741 0.0554; neighbours 1 Se at 1.65 Å, 1 Sc at 2.04 Å
O ×4 at 0.5089 0.8662 0.1328; neighbours 1 Se at 1.70 Å, 2 Sc at 2.12–2.43 Å
O ×4 at 0.5876 0.6806 0.0381; neighbours 1 Se at 1.71 Å, 2 Sc at 2.10–2.21 Å
O ×4 at 0.9285 0.6966 0.9966; neighbours 1 Se at 1.70 Å, 2 Sc at 2.15–2.24 Å
O ×4 at 0.7741 0.4725 0.0235; neighbours 1 Se at 1.66 Å, 1 Sc at 2.10 Å
O ×4 at 0.2879 0.6328 0.1923; neighbours 1 Se at 1.64 Å, 1 Sc at 2.12 Å
O ×4 at 0.9184 0.7200 0.2276; neighbours 1 Se at 1.63 Å, 1 Sc at 2.16 Å
O ×4 at 0.2750 0.7264 0.3816; neighbours 1 Se at 1.62 Å, 1 Sc at 2.09 Å
O ×4 at 0.0896 0.5094 0.3165; neighbours 1 Se at 1.62 Å, 1 Sc at 2.20 Å
Volume 216.2 Å³ per formula unit, formation energy -2849 kJ/mol

---

Sc2Se3O10
Space group P2_12_12_1 (No. 19), 60 atoms in the conventional cell
Cell: a = 6.565 Å, b = 10.833 Å, c = 12.336 Å
Sc ×4 at 0.6373 0.5403 0.5331; neighbours 7 O at 2.07–2.41 Å
Sc ×4 at 0.1252 0.4124 0.5899; neighbours 7 O at 2.04–2.25 Å
Se ×4 at 0.1343 0.2163 0.3489; neighbours 3 O at 1.65–1.71 Å
Se ×4 at 0.1425 0.6475 0.4508; neighbours 3 O at 1.66–1.71 Å
Se ×4 at 0.6146 0.3908 0.2727; neighbours 4 O at 1.62–1.64 Å
O ×4 at 0.3041 0.1129 0.4014; neighbours 1 Se at 1.71 Å, 2 Sc at 2.13–2.15 Å
O ×4 at 0.9382 0.1197 0.3817; neighbours 1 Se at 1.71 Å, 2 Sc at 2.11–2.41 Å
O ×4 at 0.1289 0.3236 0.4442; neighbours 1 Se at 1.65 Å, 1 Sc at 2.04 Å
O ×4 at 0.1371 0.7769 0.5229; neighbours 1 Se at 1.66 Å, 1 Sc at 2.10 Å
O ×4 at 0.9578 0.5621 0.5103; neighbours 1 Se at 1.69 Å, 2 Sc at 2.14–2.19 Å
O ×4 at 0.3223 0.5595 0.5151; neighbours 1 Se at 1.71 Å, 2 Sc at 2.09–2.25 Å
O ×4 at 0.6810 0.4685 0.3790; neighbours 1 Se at 1.62 Å, 1 Sc at 2.07 Å
O ×4 at 0.8119 0.3863 0.1912; neighbours 1 Se at 1.64 Å, 1 Sc at 2.13 Å
O ×4 at 0.5634 0.2486 0.3048; neighbours 1 Se at 1.63 Å, 1 Sc at 2.21 Å
O ×4 at 0.0881 0.5430 0.7223; neighbours 1 Se at 1.63 Å, 1 Sc at 2.18 Å
Volume 219.3 Å³ per formula unit, formation energy -2832 kJ/mol

---

ScVSe2O8
Space group P2_1/c (No. 14), 48 atoms in the conventional cell
Cell: a = 6.585 Å, b = 15.801 Å, c = 6.624 Å, β = 92.32 °
Sc ×4 at 0.0577 0.1997 0.8569; neighbours 7 O at 2.05–2.29 Å
V ×4 at 0.3326 0.0164 0.8143; neighbours 5 O at 1.59–2.03 Å
Se ×4 at 0.5633 0.1841 0.0271; neighbours 3 O at 1.66–1.80 Å
Se ×4 at 0.0369 0.3958 0.8538; neighbours 3 O at 1.69 Å
O ×4 at 0.5021 0.0732 0.0318; neighbours 1 Se at 1.80 Å, 2 V at 2.00–2.03 Å
O ×4 at 0.1174 0.0671 0.8649; neighbours 1 V at 1.67 Å, 1 Sc at 2.13 Å
O ×4 at 0.4261 0.0626 0.6261; neighbours 1 V at 1.59 Å
O ×4 at 0.7864 0.4167 0.8123; neighbours 1 Se at 1.69 Å, 1 V at 1.94 Å
O ×4 at 0.7486 0.1827 0.8632; neighbours 1 Se at 1.67 Å, 1 Sc at 2.05 Å
O ×4 at 0.3696 0.2173 0.8797; neighbours 1 Se at 1.66 Å, 1 Sc at 2.07 Å
O ×4 at 0.0250 0.3223 0.0376; neighbours 1 Se at 1.69 Å, 2 Sc at 2.15–2.29 Å
O ×4 at 0.0724 0.3198 0.6784; neighbours 1 Se at 1.69 Å, 2 Sc at 2.15–2.24 Å
Volume 172.2 Å³ per formula unit, formation energy -2308 kJ/mol

---

Sc2Si2O7
Space group C2/m (No. 12), 22 atoms in the conventional cell
Cell: a = 6.485 Å, b = 8.480 Å, c = 4.670 Å, β = 102.70 °
Sc ×4 at 0.5000 0.1902 0.5000; neighbours 6 O at 2.08–2.18 Å
Si ×4 at 0.2244 0.0000 0.9083; neighbours 4 O at 1.60–1.63 Å
O ×8 at 0.7638 0.8423 0.2865; neighbours 1 Si at 1.63 Å, 2 Sc at 2.08–2.18 Å
O ×2 at 0.0000 0.0000 0.0000; neighbours 2 Si at 1.60 Å
O ×4 at 0.6059 0.0000 0.7791; neighbours 1 Si at 1.62 Å, 2 Sc at 2.09 Å
Volume 125.3 Å³ per formula unit, formation energy -3816 kJ/mol

---

Sc2Si2O7
Space group Fd-3m (No. 227), 88 atoms in the conventional cell, origin choice 2
Cell: a = 9.251 Å
Sc ×16 at 0.7500 0.7500 0.0000; neighbours 8 O at 2.00–2.31 Å
Si ×16 at 0.2500 0.7500 0.0000; neighbours 6 O at 1.77 Å
O ×48 at 0.1250 0.8243 0.1250; neighbours 2 Si at 1.77 Å, 2 Sc at 2.31 Å
O ×8 at 0.1250 0.6250 0.6250; neighbours 4 Sc at 2.00 Å
Volume 99.0 Å³ per formula unit, formation energy -3748 kJ/mol

---

ScSiO3
Space group Pm-3m (No. 221), 5 atoms in the conventional cell
Cell: a = 3.528 Å
Sc ×1 at 0.5000 0.5000 0.5000; neighbours 12 O at 2.49 Å
Si ×1 at 0.0000 0.0000 0.0000; neighbours 6 O at 1.76 Å
O ×3 at 0.0000 0.0000 0.5000; neighbours 2 Si at 1.76 Å, 4 Sc at 2.49 Å
Volume 43.9 Å³ per formula unit, formation energy -1316 kJ/mol

---

# Relaxed crystal structures (±0.7 kcal/mol per atom)

### Sr3Sc2Si3O12
Space group Ia-3d (No. 230), 160 atoms in the conventional cell
Cell: a = 12.493 Å
Sr ×24 at 0.3750 0.0000 0.7500; neighbours 8 O at 2.47–2.64 Å
Sc ×16 at 0.2500 0.7500 0.7500; neighbours 6 O at 2.11 Å
Si ×24 at 0.2500 0.8750 0.0000; neighbours 4 O at 1.65 Å
O ×96 at 0.4542 0.6568 0.9565; neighbours 1 Si at 1.65 Å, 1 Sc at 2.11 Å, 2 Sr at 2.47–2.64 Å
Volume 243.7 Å³ per formula unit, formation energy -1641 kcal/mol
Same arrangement of atoms: Sr3Tm2Ge3O12, Ho3Sc2Al3O12, Y3In2Ga3O12, Gd3Sc2Al3O12

### Sm2Sc2O5
Space group Ima2 (No. 46), 36 atoms in the conventional cell
Cell: a = 15.630 Å, b = 5.917 Å, c = 5.710 Å
Sm ×8 at 0.8928 0.9761 0.5238; neighbours 8 O at 2.47–3.08 Å
Sc ×4 at 0.0000 0.0000 0.0318; neighbours 6 O at 2.06–2.19 Å
Sc ×4 at 0.7500 0.0650 0.9905; neighbours 4 O at 1.96–2.01 Å
O ×8 at 0.5128 0.2538 0.2798; neighbours 2 Sc at 2.06–2.07 Å, 4 Sm at 2.61–2.72 Å
O ×8 at 0.8628 0.9332 0.0550; neighbours 2 Sc at 1.96–2.19 Å, 3 Sm at 2.47–3.08 Å
O ×4 at 0.7500 0.3699 0.1441; neighbours 2 Sc at 2.01 Å, 2 Sm at 2.51 Å
Volume 132.0 Å³ per formula unit, formation energy -729 kcal/mol

### Sm2ScTaO7
Space group Imma (No. 74), 44 atoms in the conventional cell
Cell: a = 7.319 Å, b = 7.442 Å, c = 10.419 Å
Sm ×4 at 0.7500 0.7500 0.2500; neighbours 8 O at 2.22–2.64 Å
Sm ×4 at 0.5000 0.5000 0.5000; neighbours 8 O at 2.29–2.57 Å
Sc ×4 at 0.7500 0.7500 0.7500; neighbours 6 O at 2.09–2.11 Å
Ta ×4 at 0.5000 0.5000 0.0000; neighbours 6 O at 1.97–1.99 Å
O ×4 at 0.5000 0.7500 0.3714; neighbours 4 Sm at 2.22–2.29 Å
O ×16 at 0.1989 0.4676 0.3748; neighbours 1 Ta at 1.97 Å, 1 Sc at 2.11 Å, 2 Sm at 2.50–2.57 Å
O ×4 at 0.5000 0.7500 0.6523; neighbours 2 Sc at 2.09 Å, 2 Sm at 2.45 Å
O ×4 at 0.0000 0.2500 0.5667; neighbours 2 Ta at 1.99 Å, 2 Sm at 2.64 Å
Volume 141.9 Å³ per formula unit, formation energy -940 kcal/mol

### ScSnO3
Space group P1 (No. 1), 5 atoms in the conventional cell
Cell: a = 4.128 Å, b = 4.144 Å, c = 4.247 Å, α = 87.55 °, β = 87.75 °, γ = 88.21 °
Sc ×1 at 0.9976 0.9970 0.9901; neighbours 6 O at 2.01–2.29 Å
Sn ×1 at 0.3882 0.3862 0.3759; neighbours 3 O at 2.03 Å
O ×1 at 0.0489 0.5147 0.0563; neighbours 2 Sc at 2.01–2.19 Å, 1 Sn at 2.03 Å
O ×1 at 0.0509 0.0561 0.5181; neighbours 2 Sc at 2.01–2.29 Å, 1 Sn at 2.04 Å
O ×1 at 0.5143 0.0459 0.0597; neighbours 2 Sc at 2.01–2.18 Å, 1 Sn at 2.03 Å
Volume 72.5 Å³ per formula unit, formation energy -276 kcal/mol

### SrSc2O4
Space group Fd-3m (No. 227), 56 atoms in the conventional cell, origin choice 2
Cell: a = 9.229 Å
Sr ×8 at 0.8750 0.8750 0.8750; neighbours 4 O at 2.32 Å
Sc ×16 at 0.0000 0.7500 0.2500; neighbours 6 O at 2.14 Å
O ×32 at 0.7700 0.7700 0.2700; neighbours 3 Sc at 2.14 Å, 1 Sr at 2.32 Å
Volume 98.2 Å³ per formula unit, formation energy -597 kcal/mol
Same arrangement of atoms: LiCr2S4, Cr2VO4, MgRh2O4, CdRh2O4

### SrSc2O4
Space group Cmcm (No. 63), 28 atoms in the conventional cell
Cell: a = 3.169 Å, b = 10.416 Å, c = 10.560 Å
Sr ×4 at 0.5000 0.1117 0.7500; neighbours 9 O at 2.42–3.38 Å
Sc ×8 at 0.5000 0.3648 0.9294; neighbours 6 O at 2.03–2.25 Å
O ×4 at 0.5000 0.0000 0.5000; neighbours 4 Sc at 2.25 Å, 2 Sr at 2.88 Å
O ×8 at 0.5000 0.2635 0.1045; neighbours 3 Sc at 2.10–2.13 Å, 2 Sr at 2.56 Å
O ×4 at 0.5000 0.4360 0.7500; neighbours 2 Sc at 2.03 Å, 3 Sr at 2.42–3.38 Å
Volume 87.2 Å³ per formula unit, formation energy -603 kcal/mol

### SrSc2O4
Space group C2/c (No. 15), 84 atoms in the conventional cell
Cell: a = 9.658 Å, b = 5.688 Å, c = 20.260 Å, β = 90.42 °
Sr ×8 at 0.6645 0.1222 0.1460; neighbours 9 O at 2.46–3.29 Å
Sr ×4 at 0.5000 0.6235 0.2500; neighbours 12 O at 2.44–3.25 Å
Sc ×8 at 0.6687 0.1255 0.3056; neighbours 6 O at 2.01–2.19 Å
Sc ×8 at 0.6646 0.1267 0.4466; neighbours 6 O at 2.06–2.20 Å
Sc ×8 at 0.5038 0.6290 0.4301; neighbours 6 O at 2.02–2.54 Å
O ×8 at 0.8482 0.0483 0.5025; neighbours 4 Sc at 2.12–2.21 Å
O ×8 at 0.3305 0.6960 0.3753; neighbours 3 Sc at 2.04–2.20 Å, 3 Sr at 2.46–3.29 Å
O ×8 at 0.7828 0.0975 0.7513; neighbours 2 Sc at 2.01 Å, 4 Sr at 2.45–3.16 Å
O ×8 at 0.6246 0.8550 0.3793; neighbours 3 Sc at 2.02–2.19 Å, 3 Sr at 2.49–3.22 Å
O ×8 at 0.5534 0.3375 0.3755; neighbours 3 Sc at 2.05–2.17 Å, 3 Sr at 2.47–3.20 Å
O ×4 at 0.5000 0.0529 0.2500; neighbours 2 Sc at 2.02 Å, 4 Sr at 2.44–3.25 Å
O ×4 at 0.5000 0.0000 0.0000; neighbours 4 Sc at 2.06–2.54 Å
Volume 92.7 Å³ per formula unit, formation energy -602 kcal/mol

### SrScO3
Space group Pm-3m (No. 221), 5 atoms in the conventional cell
Cell: a = 4.102 Å
Sr ×1 at 0.0000 0.0000 0.0000; neighbours 12 O at 2.90 Å
Sc ×1 at 0.5000 0.5000 0.5000; neighbours 6 O at 2.05 Å
O ×3 at 0.5000 0.5000 0.0000; neighbours 2 Sc at 2.05 Å, 4 Sr at 2.90 Å
Volume 69.0 Å³ per formula unit, formation energy -348 kcal/mol
Same arrangement of atoms: BeNdO3, NdTaO3, SmMnO3, AcAlO3